# Relaxed crystal structures (calculated, machine-learned potential, ±0.03 eV per atom)

NbOF3
Space group Imm2 (No. 44), 10 atoms in the conventional cell
Cell: a = 4.032 Å, b = 8.050 Å, c = 4.004 Å
Nb ×2 at 0.5000 0.0000 0.5619; neighbours 2 O at 1.73–2.28 Å, 4 F at 1.87–2.03 Å
O ×2 at 0.5000 0.0000 0.9932; neighbours 2 Nb at 1.73–2.28 Å
F ×4 at 0.0000 0.7283 0.9725; neighbours 1 Nb at 1.87 Å
F ×2 at 0.5000 0.5000 0.0002; neighbours 2 Nb at 2.03 Å
Volume 65.0 Å³ per formula unit, formation energy -15.33 eV per formula unit

---

Mn3O2F4
Space group Pmn2_1 (No. 31), 18 atoms in the conventional cell
Cell: a = 9.626 Å, b = 4.662 Å, c = 4.562 Å
Mn ×4 at 0.8259 0.7068 0.0003; neighbours 2 O at 1.84 Å, 4 F at 1.94–2.26 Å
Mn ×2 at 0.5000 0.7599 0.0343; neighbours 4 F at 2.04–2.20 Å, 2 O at 2.07 Å
O ×4 at 0.3249 0.5503 0.1903; neighbours 3 Mn at 1.84–2.07 Å
F ×2 at 0.0000 0.5056 0.1797; neighbours 3 Mn at 2.04–2.09 Å
F ×4 at 0.8366 0.0112 0.2900; neighbours 3 Mn at 1.94–2.26 Å
F ×2 at 0.5000 0.1059 0.3247; neighbours 3 Mn at 2.05–2.09 Å
Volume 102.4 Å³ per formula unit, formation energy -22.67 eV per formula unit

---

LiCr2O3
Space group P1 (No. 1), 12 atoms in the conventional cell
Cell: a = 5.058 Å, b = 5.131 Å, c = 5.221 Å, α = 98.74 °, β = 102.47 °, γ = 119.17 °
Li ×1 at 0.9122 0.0822 0.7602; neighbours 6 O at 2.02–2.34 Å
Li ×1 at 0.0830 0.9155 0.2431; neighbours 6 O at 2.05–2.25 Å
Cr ×1 at 0.2496 0.7630 0.7494; neighbours 6 O at 2.03–2.33 Å
Cr ×1 at 0.5825 0.4105 0.7494; neighbours 6 O at 2.05–2.28 Å
Cr ×1 at 0.4167 0.5871 0.2473; neighbours 6 O at 1.95–2.08 Å
Cr ×1 at 0.7523 0.2459 0.2530; neighbours 6 O at 1.97–2.03 Å
O ×1 at 0.1838 0.3636 0.4909; neighbours 4 Cr at 2.00–2.11 Å, 2 Li at 2.21–2.34 Å
O ×1 at 0.3492 0.1843 0.0026; neighbours 4 Cr at 2.02–2.11 Å, 2 Li at 2.06–2.18 Å
O ×1 at 0.9874 0.4806 0.0207; neighbours 4 Cr at 1.99–2.33 Å, 2 Li at 2.09–2.12 Å
O ×1 at 0.6526 0.8443 0.0241; neighbours 4 Cr at 1.98–2.28 Å, 2 Li at 2.05–2.20 Å
O ×1 at 0.5169 0.9874 0.4663; neighbours 4 Cr at 1.95–2.28 Å, 2 Li at 2.02–2.07 Å
O ×1 at 0.8137 0.6356 0.4929; neighbours 4 Cr at 2.01–2.08 Å, 2 Li at 2.25 Å
Volume 55.1 Å³ per formula unit, formation energy -12.90 eV per formula unit

---

Li4CuCr3O8
Space group R-3m (No. 166), 48 atoms in the conventional cell
Cell: a = 5.777 Å, c = 14.247 Å
Li ×3 at 0.0000 0.0000 0.5000; neighbours 6 O at 2.09 Å
Li ×9 at 0.5000 0.5000 0.5000; neighbours 6 O at 2.11 Å
Cr ×9 at 0.1667 0.8333 0.3333; neighbours 6 O at 1.97 Å
Cu ×3 at 0.3333 0.6667 0.6667; neighbours 6 O at 2.01 Å
O ×6 at 0.3333 0.6667 0.4092; neighbours 3 Cr at 1.99 Å, 3 Li at 2.11 Å
O ×18 at 0.8360 0.1640 0.4090; neighbours 2 Cr at 1.97 Å, 1 Cu at 2.01 Å, 3 Li at 2.09–2.12 Å
Volume 137.3 Å³ per formula unit, formation energy -33.88 eV per formula unit

---

KFe2P2O8
Space group P2_1/c (No. 14), 52 atoms in the conventional cell
Cell: a = 7.791 Å, b = 10.074 Å, c = 9.108 Å, β = 115.55 °
K ×4 at 0.6415 0.3591 0.0746; neighbours 10 O at 2.78–3.29 Å
Fe ×4 at 0.0699 0.6192 0.4469; neighbours 5 O at 1.94–2.18 Å
Fe ×4 at 0.2704 0.1225 0.7585; neighbours 6 O at 1.95–2.12 Å
P ×4 at 0.9869 0.1614 0.3636; neighbours 4 O at 1.51–1.57 Å
P ×4 at 0.6147 0.9056 0.8490; neighbours 4 O at 1.52–1.56 Å
O ×4 at 0.9502 0.7458 0.7409; neighbours 1 P at 1.56 Å, 2 Fe at 2.12–2.18 Å, 1 K at 3.07 Å
O ×4 at 0.5932 0.8707 0.0029; neighbours 1 P at 1.52 Å, 1 Fe at 1.97 Å, 1 K at 2.84 Å
O ×4 at 0.1121 0.9550 0.7573; neighbours 1 P at 1.57 Å, 2 Fe at 2.03–2.09 Å
O ×4 at 0.8158 0.9656 0.8961; neighbours 1 P at 1.56 Å, 2 Fe at 2.02–2.03 Å, 1 K at 3.18 Å
O ×4 at 0.4703 0.4912 0.2442; neighbours 1 P at 1.53 Å, 1 Fe at 1.98 Å, 2 K at 2.78–3.05 Å
O ×4 at 0.8378 0.2337 0.4009; neighbours 1 P at 1.53 Å, 1 Fe at 1.94 Å, 2 K at 2.79–2.97 Å
O ×4 at 0.1528 0.1119 0.5149; neighbours 1 P at 1.51 Å, 1 Fe at 2.00 Å, 1 K at 3.29 Å
O ×4 at 0.4088 0.2167 0.2561; neighbours 1 P at 1.52 Å, 1 Fe at 1.95 Å, 2 K at 2.78–3.26 Å
Volume 161.2 Å³ per formula unit, formation energy -30.04 eV per formula unit

---

LiEr4Zr4O14
Space group Pm (No. 6), 23 atoms in the conventional cell
Cell: a = 3.590 Å, b = 7.424 Å, c = 10.557 Å, β = 91.12 °
Li ×1 at 0.0449 0.5000 0.2395; neighbours 6 O at 1.87–2.48 Å
Er ×2 at 0.5377 0.2250 0.2513; neighbours 6 O at 2.18–2.34 Å
Er ×1 at 0.0066 0.0000 0.5102; neighbours 6 O at 2.14–2.42 Å
Er ×1 at 0.0218 0.5000 0.9693; neighbours 6 O at 2.21–2.25 Å
Zr ×1 at 0.0230 0.0000 0.9828; neighbours 8 O at 2.04–2.73 Å
Zr ×1 at 0.9848 0.5000 0.4964; neighbours 8 O at 2.01–2.79 Å
Zr ×2 at 0.5105 0.2407 0.7441; neighbours 8 O at 2.09–2.54 Å
O ×1 at 0.5302 0.0000 0.1014; neighbours 2 Zr at 2.19 Å, 2 Er at 2.30 Å
O ×2 at 0.0425 0.2460 0.3918; neighbours 1 Zr at 2.20 Å, 3 Er at 2.22–2.34 Å, 1 Li at 2.48 Å
O ×1 at 0.5101 0.0000 0.6219; neighbours 2 Er at 2.14–2.16 Å, 2 Zr at 2.20 Å
O ×1 at 0.4999 0.5000 0.5874; neighbours 4 Zr at 2.01–2.54 Å
O ×2 at 0.0160 0.2317 0.8796; neighbours 3 Zr at 2.04–2.30 Å, 1 Er at 2.21 Å
O ×2 at 0.0035 0.2662 0.6428; neighbours 3 Zr at 2.09–2.32 Å, 1 Er at 2.42 Å
O ×1 at 0.5144 0.0000 0.8558; neighbours 4 Zr at 2.14–2.24 Å
O ×1 at 0.5148 0.5000 0.8466; neighbours 2 Zr at 2.21 Å, 2 Er at 2.21 Å
O ×2 at 0.0328 0.3011 0.1305; neighbours 1 Li at 1.87 Å, 3 Er at 2.25–2.28 Å, 1 Zr at 2.73 Å
O ×1 at 0.5605 0.5000 0.3231; neighbours 2 Li at 1.97–2.03 Å, 2 Er at 2.18 Å, 2 Zr at 2.36–2.79 Å
Volume 281.3 Å³ per formula unit, formation energy -82.18 eV per formula unit